## Relaxed crystal structures (calculated, machine-learned potential, ±0.03 eV per atom)

### NaCrP2S6
Space group Fdd2 (No. 43), 80 atoms in the conventional cell
Cell: a = 7.923 Å, b = 10.919 Å, c = 20.792 Å
Na ×8 at 0.5000 0.0000 0.8349; neighbours 6 S at 2.84–2.88 Å
Cr ×8 at 0.5000 0.0000 0.5003; neighbours 6 S at 2.42–2.44 Å
P ×16 at 0.6131 0.0584 0.6607; neighbours 3 S at 2.02 Å, 1 P at 2.20 Å
S ×16 at 0.7283 0.0107 0.5772; neighbours 1 P at 2.03 Å, 1 Cr at 2.42 Å, 1 Na at 2.86 Å
S ×16 at 0.7591 0.0277 0.7386; neighbours 1 P at 2.02 Å, 1 Cr at 2.44 Å, 1 Na at 2.88 Å
S ×16 at 0.0312 0.7330 0.6693; neighbours 1 P at 2.02 Å, 1 Cr at 2.42 Å, 1 Na at 2.84 Å
Volume 224.8 Å³ per formula unit, formation energy -6.96 eV per formula unit

### NaCr2S4
Space group P-1 (No. 2), 28 atoms in the conventional cell
Cell: a = 6.611 Å, b = 8.127 Å, c = 10.674 Å, α = 81.21 °, β = 82.92 °, γ = 89.34 °
Na ×2 at 0.1224 0.3031 0.6245; neighbours 5 S at 2.65–2.86 Å
Na ×2 at 0.2926 0.3409 0.9990; neighbours 6 S at 2.75–3.35 Å
Cr ×2 at 0.1609 0.7492 0.6426; neighbours 5 S at 2.28–2.45 Å
Cr ×2 at 0.2603 0.9079 0.0040; neighbours 6 S at 2.35–2.45 Å
Cr ×2 at 0.3720 0.5412 0.2899; neighbours 4 S at 2.19–2.27 Å
Cr ×2 at 0.3649 0.0247 0.3644; neighbours 5 S at 2.34–2.47 Å
S ×2 at 0.0677 0.8187 0.8540; neighbours 1 S at 2.07 Å, 2 Cr at 2.36–2.41 Å, 1 Na at 2.89 Å
S ×2 at 0.0520 0.0733 0.8566; neighbours 1 S at 2.07 Å, 2 Cr at 2.41–2.45 Å, 2 Na at 2.86–3.35 Å
S ×2 at 0.2771 0.7351 0.4175; neighbours 3 Cr at 2.27–2.45 Å, 1 Na at 2.76 Å
S ×2 at 0.1992 0.2987 0.3635; neighbours 3 Cr at 2.27–2.47 Å, 1 Na at 2.77 Å
S ×2 at 0.3002 0.0100 0.5883; neighbours 3 Cr at 2.28–2.36 Å, 1 Na at 2.70 Å
S ×2 at 0.2994 0.5095 0.7479; neighbours 2 Cr at 2.21–2.33 Å, 2 Na at 2.65–2.81 Å
S ×2 at 0.4311 0.0538 0.1355; neighbours 3 Cr at 2.36–2.40 Å, 1 Na at 2.77 Å
S ×2 at 0.2696 0.6299 0.1043; neighbours 2 Cr at 2.19–2.35 Å, 2 Na at 2.75–2.97 Å
Volume 140.6 Å³ per formula unit, formation energy -5.12 eV per formula unit

### NaCrS2
Space group P-3m1 (No. 164), 4 atoms in the conventional cell
Cell: a = 3.528 Å, c = 6.546 Å
Na ×1 at 0.0000 0.0000 0.0000; neighbours 6 S at 2.83 Å
Cr ×1 at 0.0000 0.0000 0.5000; neighbours 6 S at 2.42 Å
S ×2 at 0.3333 0.6667 0.2994; neighbours 3 Cr at 2.42 Å, 3 Na at 2.83 Å
Volume 70.6 Å³ per formula unit, formation energy -4.73 eV per formula unit

## Relaxed crystal structures (±0.03 eV/atom)

### NaCr2S4
Space group Pca2_1 (No. 29), 56 atoms in the conventional cell
Cell: a = 11.805 Å, b = 7.074 Å, c = 12.599 Å
Na ×4 at 0.6054 0.8354 0.6786; neighbours 6 S at 2.63–3.41 Å
Na ×4 at 0.6131 0.3768 0.3665; neighbours 5 S at 2.57–2.73 Å
Cr ×4 at 0.6453 0.3428 0.7010; neighbours 6 S at 2.36–2.47 Å
Cr ×4 at 0.6143 0.8592 0.3329; neighbours 6 S at 2.39–2.50 Å
Cr ×4 at 0.6687 0.1058 0.9366; neighbours 5 S at 2.30–2.40 Å
Cr ×4 at 0.6479 0.6116 0.9510; neighbours 6 S at 2.37–2.62 Å
S ×4 at 0.5457 0.3493 0.8710; neighbours 4 Cr at 2.40–2.44 Å, 1 Na at 2.70 Å
S ×4 at 0.5212 0.8480 0.1631; neighbours 1 S at 2.05 Å, 2 Cr at 2.41–2.43 Å, 1 Na at 2.70 Å
S ×4 at 0.5267 0.8999 0.8869; neighbours 3 Cr at 2.31–2.62 Å, 2 Na at 2.57–2.82 Å
S ×4 at 0.5340 0.5719 0.1160; neighbours 1 S at 2.05 Å, 2 Cr at 2.45–2.49 Å, 1 Na at 3.41 Å
S ×4 at 0.7503 0.3515 0.5365; neighbours 3 Cr at 2.35–2.45 Å, 1 Na at 2.69 Å
S ×4 at 0.7197 0.8508 0.4967; neighbours 3 Cr at 2.36–2.41 Å, 1 Na at 2.66 Å
S ×4 at 0.7425 0.6125 0.7854; neighbours 3 Cr at 2.37–2.50 Å, 2 Na at 2.59–2.63 Å
S ×4 at 0.7583 0.1002 0.7746; neighbours 3 Cr at 2.30–2.39 Å, 2 Na at 2.73–2.87 Å
Volume 131.5 Å³ per formula unit, formation energy -0.799 eV/atom

### NaCrS2
Space group R-3m (No. 166), 12 atoms in the conventional cell
Cell: a = 3.547 Å, c = 19.300 Å
Na ×3 at 0.6667 0.3333 0.8333; neighbours 6 S at 2.81 Å
Cr ×3 at 0.0000 0.0000 0.0000; neighbours 6 S at 2.43 Å
S ×6 at 0.0000 0.0000 0.7340; neighbours 3 Cr at 2.43 Å, 3 Na at 2.81 Å
Volume 70.1 Å³ per formula unit, formation energy -1.192 eV/atom

### NaCr2S4
Space group Fd-3m (No. 227), 56 atoms in the conventional cell, origin choice 2
Cell: a = 10.294 Å
Na ×8 at 0.8750 0.3750 0.3750; neighbours 4 S at 2.55 Å
Cr ×16 at 0.0000 0.5000 0.0000; neighbours 6 S at 2.40 Å
S ×32 at 0.7322 0.2322 0.2322; neighbours 3 Cr at 2.40 Å, 1 Na at 2.55 Å
Volume 136.4 Å³ per formula unit, formation energy -0.815 eV/atom

### NaCrSe2
Space group R-3m (No. 166), 12 atoms in the conventional cell
Cell: a = 3.725 Å, c = 20.226 Å
Na ×3 at 0.6667 0.3333 0.8333; neighbours 6 Se at 2.94 Å
Cr ×3 at 0.3333 0.6667 0.6667; neighbours 6 Se at 2.55 Å
Se ×6 at 0.3333 0.6667 0.9323; neighbours 3 Cr at 2.55 Å, 3 Na at 2.94 Å
Volume 81.0 Å³ per formula unit, formation energy -1.032 eV/atom